# Crystal structures (calculated, ±0.05 eV per atom)

ReN2
Space group P-6m2 (No. 187), 3 atoms in the conventional cell
Cell: a = 2.877 Å, c = 3.904 Å
Re ×1 at 0.0000 0.0000 0.5000
N ×2 at 0.3333 0.6667 0.8235
Volume 28.0 Å³ per formula unit, formation energy 1.49 eV per formula unit

---

ZnH6
Space group P2_1 (No. 4), 28 atoms in the conventional cell
Cell: a = 6.043 Å, b = 4.909 Å, c = 10.481 Å, β = 90.14 °
Zn ×2 at 0.0788 0.4168 0.9267
Zn ×2 at 0.4215 0.4165 0.4267
H ×2 at 0.2706 0.3357 0.3136
H ×2 at 0.2283 0.3361 0.8134
H ×2 at 0.7606 0.4592 0.3015
H ×2 at 0.7389 0.4593 0.8017
H ×2 at 0.5666 0.8890 0.8950
H ×2 at 0.4752 0.4161 0.0392
H ×2 at 0.9758 0.9138 0.4613
H ×2 at 0.0667 0.3889 0.6045
H ×2 at 0.0383 0.7508 0.9544
H ×2 at 0.4629 0.7504 0.4540
H ×2 at 0.2813 0.8285 0.1636
H ×2 at 0.2217 0.8268 0.6644
Volume 77.7 Å³ per formula unit, formation energy 0.95 eV per formula unit

---

K5Na3Nb8O24
Space group Cm (No. 8), 80 atoms in the conventional cell
Cell: a = 11.314 Å, b = 11.256 Å, c = 7.948 Å, β = 90.35 °
K ×2 at 0.5025 0.5000 0.9966
K ×4 at 0.7532 0.2501 0.9965
K ×2 at 0.0033 0.5000 0.9967
K ×2 at 0.0032 0.5000 0.4977
Na ×2 at 0.5182 0.5000 0.4870
Na ×4 at 0.7687 0.2491 0.4867
Nb ×4 at 0.0105 0.7508 0.2431
Nb ×4 at 0.0099 0.7512 0.7390
Nb ×2 at 0.2607 0.5000 0.2432
Nb ×2 at 0.2602 0.5000 0.7385
Nb ×2 at 0.7595 0.5000 0.2423
Nb ×2 at 0.7591 0.5000 0.7388
O ×4 at 0.1186 0.8762 0.2602
O ×4 at 0.1181 0.8761 0.7514
O ×4 at 0.3689 0.6256 0.2594
O ×4 at 0.3683 0.6256 0.7528
O ×4 at 0.8676 0.6264 0.2586
O ×4 at 0.8678 0.6256 0.7513
O ×4 at 0.1207 0.3733 0.2580
O ×4 at 0.1191 0.3739 0.7524
O ×4 at 0.9946 0.7510 0.0061
O ×4 at 0.9899 0.7516 0.5042
O ×2 at 0.2452 0.5000 0.0064
O ×2 at 0.2433 0.5000 0.5042
O ×2 at 0.7438 0.5000 0.0057
O ×2 at 0.7412 0.5000 0.5039
Volume 506.1 Å³ per formula unit, formation energy -109.53 eV per formula unit

---

Hf2TcZn
Space group Fm-3m (No. 225), 16 atoms in the conventional cell
Cell: a = 6.549 Å
Hf ×8 at 0.7500 0.7500 0.2500
Zn ×4 at 0.5000 0.0000 0.5000
Tc ×4 at 0.0000 0.5000 0.0000
Volume 70.2 Å³ per formula unit, formation energy -1.37 eV per formula unit
Same arrangement of atoms: MgNbOs2, TiAu2Al, Ru2AlSn, YbPd2Cd

* * *

# Crystal structures (±0.05 eV/atom)

Mn3GaN
Space group Pm-3m (No. 221), 5 atoms in the conventional cell
Cell: a = 3.880 Å
Mn ×3 at 0.0000 0.0000 0.5000; neighbours 2 N at 1.94 Å, 4 Ga at 2.74 Å, 8 Mn at 2.74 Å
Ga ×1 at 0.5000 0.5000 0.5000; neighbours 12 Mn at 2.74 Å
N ×1 at 0.0000 0.0000 0.0000; neighbours 6 Mn at 1.94 Å
Volume 58.4 Å³ per formula unit, formation energy -0.334 eV/atom
Same arrangement of atoms: PdCr3N, Sc3InC, Tm3InN, Ti3InC

---

Li3MnO2F2
Space group Cmmm (No. 65), 16 atoms in the conventional cell
Cell: a = 5.677 Å, b = 8.662 Å, c = 2.793 Å
Li ×2 at 0.0000 0.5000 0.0000; neighbours 4 O at 2.08 Å, 2 F at 2.09 Å
Li ×4 at 0.2500 0.7500 0.5000; neighbours 4 F at 1.99 Å, 2 O at 2.17 Å
Mn ×2 at 0.0000 0.0000 0.0000; neighbours 4 O at 1.91 Å, 2 F at 2.25 Å, 2 Mn at 2.79 Å
O ×4 at 0.2717 0.5000 0.5000; neighbours 2 Mn at 1.91 Å, 4 Li at 2.08–2.17 Å
F ×4 at 0.0000 0.7408 0.0000; neighbours 5 Li at 1.99–2.09 Å, 1 Mn at 2.25 Å
Volume 68.7 Å³ per formula unit, formation energy -2.666 eV/atom

---

Ba2VSi2O8
Space group P4bm (No. 100), 26 atoms in the conventional cell
Cell: a = 8.482 Å, c = 5.181 Å
Ba ×4 at 0.1710 0.6710 0.9956; neighbours 10 O at 2.65–3.36 Å
V ×2 at 0.5000 0.5000 0.5391; neighbours 5 O at 1.63–1.96 Å
Si ×4 at 0.3704 0.8704 0.5203; neighbours 4 O at 1.59–1.66 Å
O ×2 at 0.5000 0.5000 0.2253; neighbours 1 V at 1.63 Å, 4 Ba at 3.36 Å
O ×8 at 0.7941 0.0771 0.6543; neighbours 1 Si at 1.62 Å, 1 V at 1.96 Å, 2 Ba at 2.79–2.94 Å
O ×2 at 0.5000 0.0000 0.6326; neighbours 2 Si at 1.66 Å, 2 Ba at 2.78 Å
O ×4 at 0.6289 0.1289 0.2133; neighbours 1 Si at 1.59 Å, 3 Ba at 2.65–2.81 Å
Volume 186.4 Å³ per formula unit, formation energy -3.222 eV/atom
Same arrangement of atoms: Ba2TiGe2O8, K2VP2O8, Ba2TiSi2O8, Sr2TiSi2O8

---

YbCeRh2
Space group Fm-3m (No. 225), 16 atoms in the conventional cell
Cell: a = 6.830 Å
Yb ×4 at 0.0000 0.0000 0.5000; neighbours 8 Rh at 2.96 Å, 6 Ce at 3.42 Å
Ce ×4 at 0.0000 0.0000 0.0000; neighbours 8 Rh at 2.96 Å, 6 Yb at 3.42 Å, 12 Ce at 4.83 Å
Rh ×8 at 0.2500 0.2500 0.7500; neighbours 4 Ce at 2.96 Å, 4 Yb at 2.96 Å, 6 Rh at 3.42 Å
Volume 79.7 Å³ per formula unit, formation energy -0.638 eV/atom
Same arrangement of atoms: LuPaRe2, PrAg2In, TbLuRh2, GdDyIr2

---

YRhIn5
Space group P4/mmm (No. 123), 7 atoms in the conventional cell
Cell: a = 4.567 Å, c = 7.373 Å
Y ×1 at 0.0000 0.0000 0.0000; neighbours 12 In at 3.18–3.23 Å, 2 Rh at 3.69 Å, 4 Y at 4.57 Å
In ×4 at 0.0000 0.5000 0.3006; neighbours 2 Rh at 2.72 Å, 7 In at 2.94–3.23 Å, 2 Y at 3.18 Å
In ×1 at 0.5000 0.5000 0.0000; neighbours 8 In at 3.18 Å, 4 Y at 3.23 Å
Rh ×1 at 0.0000 0.0000 0.5000; neighbours 8 In at 2.72 Å, 2 Y at 3.69 Å
Volume 153.8 Å³ per formula unit, formation energy -0.537 eV/atom
Same arrangement of atoms: CeRhIn5, YCoGa5, YCoIn5, YbRhIn5

---

MgV4O10
Space group Amm2 (No. 38), 30 atoms in the conventional cell
Cell: a = 11.106 Å, b = 3.621 Å, c = 9.967 Å
Mg ×2 at 0.5000 0.5000 0.3876; neighbours 6 O at 2.01–2.29 Å
V ×4 at 0.3486 0.0000 0.1995; neighbours 5 O at 1.63–1.96 Å
V ×4 at 0.1486 0.5000 0.2929; neighbours 5 O at 1.57–2.01 Å
O ×2 at 0.0000 0.5000 0.2243; neighbours 2 V at 1.79 Å
O ×2 at 0.5000 0.0000 0.3004; neighbours 2 V at 1.96 Å, 2 Mg at 2.01 Å
O ×4 at 0.8210 0.0000 0.2459; neighbours 3 V at 1.90–1.94 Å
O ×4 at 0.6728 0.5000 0.2625; neighbours 3 V at 1.93–2.01 Å, 1 Mg at 2.29 Å
O ×4 at 0.3776 0.0000 0.0395; neighbours 1 V at 1.63 Å, 1 Mg at 2.04 Å
O ×4 at 0.1296 0.5000 0.4493; neighbours 1 V at 1.57 Å
Volume 200.4 Å³ per formula unit, formation energy -2.491 eV/atom